# Th2Cu polymorphs (computed, ±7 meV/atom)

A) P6/mmm, 75.7 Å³ per formula unit, energy above the lowest 637 meV/atom
   Th: 11 Th at 3.05–4.37 Å, 6 Cu at 3.43 Å
   Cu: 2 Cu at 3.13 Å, 12 Th at 3.43 Å
B) I4/mcm, 76.1 Å³ per formula unit, energy above the lowest 0 meV/atom
   Th: 4 Cu at 3.09 Å, 11 Th at 3.32–3.87 Å
   Cu: 2 Cu at 2.87 Å, 8 Th at 3.09 Å

---

# Relaxed crystal structure (±1.5 kcal/mol per atom)

DyThFe6
Space group R3m (No. 160), 72 atoms in the conventional cell
Cell: a = 5.144 Å, c = 49.460 Å
Dy ×3 at 0.3333 0.6667 0.2384; neighbours 12 Fe at 2.97–3.05 Å, 3 Dy at 3.19 Å, 1 Th at 3.49 Å
Dy ×3 at 0.0000 0.0000 0.0704; neighbours 12 Fe at 2.96–3.13 Å, 4 Th at 3.22–3.50 Å
Dy ×3 at 0.6667 0.3333 0.2620; neighbours 12 Fe at 2.97–3.05 Å, 3 Dy at 3.19 Å, 1 Th at 3.50 Å
Th ×3 at 0.3333 0.6667 0.0955; neighbours 12 Fe at 2.98–3.10 Å, 3 Dy at 3.22 Å, 7 Th at 3.58–5.14 Å
Th ×3 at 0.6667 0.3333 0.3329; neighbours 18 Fe at 2.97–3.28 Å, 2 Dy at 3.50 Å, 6 Th at 5.14 Å
Th ×3 at 0.3333 0.6667 0.1679; neighbours 18 Fe at 2.97–3.30 Å, 1 Dy at 3.49 Å, 7 Th at 3.58–5.14 Å
Fe ×9 at 0.8338 0.1662 0.2081; neighbours 7 Fe at 2.51–2.58 Å, 3 Dy at 2.97–3.05 Å, 2 Th at 3.25 Å
Fe ×9 at 0.5007 0.4993 0.0406; neighbours 7 Fe at 2.50–2.58 Å, 2 Dy at 2.96 Å, 3 Th at 3.10–3.28 Å
Fe ×9 at 0.1661 0.8339 0.2921; neighbours 7 Fe at 2.50–2.58 Å, 3 Dy at 2.97–3.05 Å, 2 Th at 3.27 Å
Fe ×9 at 0.8328 0.1672 0.1260; neighbours 7 Fe at 2.51–2.59 Å, 4 Th at 2.98–3.30 Å, 1 Dy at 3.13 Å
Fe ×3 at 0.3333 0.6667 0.3328; neighbours 9 Fe at 2.50–2.97 Å, 3 Th at 2.97 Å
Fe ×3 at 0.0000 0.0000 0.1667; neighbours 9 Fe at 2.51–2.97 Å, 3 Th at 2.97 Å
Fe ×3 at 0.6667 0.3333 0.1673; neighbours 9 Fe at 2.51–2.97 Å, 3 Th at 2.97 Å
Fe ×3 at 0.3333 0.6667 0.0000; neighbours 9 Fe at 2.50–2.97 Å, 3 Th at 2.97 Å
Fe ×3 at 0.0000 0.0000 0.2501; neighbours 6 Fe at 2.55 Å, 6 Dy at 3.03 Å
Fe ×3 at 0.6667 0.3333 0.0829; neighbours 6 Fe at 2.56–2.59 Å, 3 Dy at 3.03 Å, 3 Th at 3.03 Å
Volume 125.9 Å³ per formula unit, formation energy -9 kcal/mol
Same arrangement of atoms: ThScFe6, LuThFe6